## J2IrNi, J = Pm, Sm, Gd, Tb, Dy, Ho and Tm, space group Fm-3m (No. 225) (computed, ±5 kJ/mol per atom)

compound  a (Å)  volume per formula unit (Å³)  J–Ir distance (Å)  formation energy from the elements (kJ/mol)
Pm2IrNi   6.900  82.1                          2.99               −198
Sm2IrNi   6.867  81.0                          2.97               −204
Gd2IrNi   6.835  79.8                          2.96               −209
Tb2IrNi   6.790  78.3                          2.94               −230
Dy2IrNi   6.750  76.9                          2.92               −246
Ho2IrNi   6.720  75.9                          2.91               −258
Tm2IrNi   6.668  74.1                          2.89               −269

* * *

## Z2IrRh, Z = Nd, Gd, Dy, Ho and Tm, space group Fm-3m (No. 225)

compound,a (Å),Z–Ir distance (Å),formation energy from the elements (kJ/mol)
Nd2IrRh,6.959,3.01,-253
Gd2IrRh,6.856,2.97,-282
Dy2IrRh,6.774,2.93,-325
Ho2IrRh,6.745,2.92,-340
Tm2IrRh,6.695,2.90,-356

* * *

## Q2O3, Q = La, Ce, Pr, Sm, Eu, Gd, Tb, Dy, Ho, Er, Tm and Lu, space group P-3m1 (No. 164) (±0.7 kcal/mol per atom)

- La2O3: a 3.921 Å, c 6.097 Å, formation energy -428 kcal/mol
- Ce2O3: a 3.860 Å, c 6.000 Å, formation energy -433 kcal/mol
- Pr2O3: a 3.834 Å, c 5.966 Å, formation energy -430 kcal/mol
- Sm2O3: a 3.753 Å, c 5.868 Å, formation energy -432 kcal/mol
- Eu2O3: a 3.731 Å, c 5.863 Å, formation energy -395 kcal/mol
- Gd2O3: a 3.717 Å, c 5.834 Å, formation energy -437 kcal/mol
- Tb2O3: a 3.683 Å, c 5.800 Å, formation energy -441 kcal/mol
- Dy2O3: a 3.654 Å, c 5.784 Å, formation energy -442 kcal/mol
- Ho2O3: a 3.637 Å, c 5.763 Å, formation energy -445 kcal/mol
- Er2O3: a 3.618 Å, c 5.752 Å, formation energy -447 kcal/mol
- Tm2O3: a 3.597 Å, c 5.738 Å, formation energy -446 kcal/mol
- Lu2O3: a 3.564 Å, c 5.721 Å, formation energy -449 kcal/mol

* * *

## J2RuCu, J = Dy, Er, Tm and Lu, space group Fm-3m (No. 225) (±0.05 eV/atom)

compound  a (Å)  volume per formula unit (Å³)  energy of formation (eV/atom)
Dy2RuCu   6.798  78.5                          -0.326
Er2RuCu   6.743  76.7                          -0.363
Tm2RuCu   6.719  75.8                          -0.369
Lu2RuCu   6.671  74.2                          -0.376